Crystal structures (computed, from a machine-learned potential, ±0.05 eV/atom)

### DyCo2B2
Space group I4/mmm (No. 139), 10 atoms in the conventional cell
Cell: a = 3.548 Å, c = 9.294 Å
Dy ×2 at 0.0000 0.0000 0.0000; neighbours 10 B at 2.86–3.27 Å, 8 Co at 2.92 Å, 4 Dy at 3.55 Å
Co ×4 at 0.5000 0.0000 0.7500; neighbours 4 B at 2.01 Å, 4 Co at 2.51 Å, 4 Dy at 2.92 Å
B ×4 at 0.0000 0.0000 0.6482; neighbours 4 Co at 2.01 Å, 5 Dy at 2.86–3.27 Å
Volume 58.5 Å³ per formula unit, formation energy −0.527 eV/atom
Same arrangement of atoms: LaRu2P2, SrCo2Si2

### MgPm2Se4
Space group I-42d (No. 122), 28 atoms in the conventional cell
Cell: a = 8.538 Å, c = 9.031 Å
Pm ×8 at 0.7500 0.6253 0.3750; neighbours 8 Se at 2.86–3.20 Å
Mg ×4 at 0.5000 0.0000 0.2500; neighbours 4 Se at 2.72 Å
Se ×16 at 0.8053 0.5693 0.0570; neighbours 1 Mg at 2.72 Å, 4 Pm at 2.86–3.20 Å
Volume 164.6 Å³ per formula unit, formation energy −1.954 eV/atom
Same arrangement of atoms: CdLa2Se4, MgCe2Se4, MgCe2S4, MgGd2S4

### ZnFeS2O16
Space group P1 (No. 1), 80 atoms in the conventional cell
Cell: a = 6.841 Å, b = 9.563 Å, c = 16.798 Å, α = 91.63 °, β = 92.72 °, γ = 93.33 °
Zn: neighbours 4 to 6 O at 1.89–2.31 Å
Fe: neighbours 6 O at 1.69–2.27 Å
S: neighbours 4 O at 1.41–1.61 Å
O: neighbours 0 to 1 S at 1.41–1.61 Å, 0 to 2 Fe at 1.69–2.27 Å, 0 to 1 Zn at 1.89–2.31 Å, 0 to 2 O at 1.23–1.44 Å
Volume 273.8 Å³ per formula unit, formation energy −0.706 eV/atom

### NaFe9H2B3Si6O31
Space group P1 (No. 1), 52 atoms in the conventional cell
Cell: a = 7.428 Å, b = 9.657 Å, c = 9.659 Å, α = 113.86 °, β = 104.74 °, γ = 104.64 °
Na ×1 at 0.2365 0.9931 0.0024; neighbours 9 O at 2.47–2.91 Å
Fe ×1 at 0.3530 0.4505 0.7892; neighbours 6 O at 1.88–2.13 Å
Fe ×1 at 0.3510 0.7722 0.4384; neighbours 6 O at 1.94–2.06 Å
Fe ×1 at 0.5877 0.9986 0.8230; neighbours 6 O at 1.87–2.20 Å
Fe ×1 at 0.5786 0.8122 0.0008; neighbours 6 O at 1.94–2.08 Å
Fe ×1 at 0.5765 0.2277 0.6660; neighbours 6 O at 1.96–2.07 Å
Fe ×1 at 0.5641 0.6594 0.2099; neighbours 6 O at 1.88–2.12 Å
Fe ×1 at 0.7608 0.1817 0.1839; neighbours 6 O at 2.07–2.21 Å
Fe ×1 at 0.9132 0.3333 0.5593; neighbours 6 O at 1.96–2.03 Å
Fe ×1 at 0.9080 0.5589 0.3318; neighbours 6 O at 1.98–2.04 Å
Si ×1 at 0.1892 0.3756 0.1905; neighbours 4 O at 1.61–1.64 Å
Si ×1 at 0.1936 0.1921 0.3801; neighbours 4 O at 1.61–1.64 Å
Si ×1 at 0.8161 0.6256 0.8130; neighbours 4 O at 1.61–1.63 Å
Si ×1 at 0.8132 0.8121 0.6197; neighbours 4 O at 1.61–1.64 Å
Si ×1 at 0.9998 0.1850 0.8099; neighbours 4 O at 1.61–1.64 Å
Si ×1 at 0.0036 0.8127 0.1862; neighbours 4 O at 1.61–1.63 Å
B ×1 at 0.2360 0.6724 0.6719; neighbours 3 O at 1.37 Å
B ×1 at 0.5610 0.3222 0.9969; neighbours 3 O at 1.37 Å
B ×1 at 0.5622 0.9976 0.3262; neighbours 3 O at 1.37 Å
H ×1 at 0.2579 0.0003 0.6208; neighbours 1 O at 0.97 Å
H ×1 at 0.6436 0.3930 0.3935; neighbours 1 O at 0.97 Å
O ×1 at 0.2704 0.2742 0.2753; neighbours 2 Si at 1.64 Å, 1 Na at 2.81 Å
O ×1 at 0.0771 0.7185 0.2799; neighbours 1 Si at 1.62 Å, 2 Fe at 2.00–2.04 Å
O ×1 at 0.0764 0.2813 0.7199; neighbours 1 Si at 1.61 Å, 2 Fe at 2.01 Å
O ×1 at 0.1731 0.5255 0.6697; neighbours 1 B at 1.37 Å, 2 Fe at 1.96–2.00 Å
O ×1 at 0.1726 0.6729 0.5255; neighbours 1 B at 1.37 Å, 2 Fe at 1.99 Å
O ×1 at 0.1633 0.2739 0.9999; neighbours 2 Si at 1.63 Å, 1 Na at 2.91 Å
O ×1 at 0.1718 0.0021 0.2813; neighbours 2 Si at 1.63 Å, 1 Na at 2.83 Å
O ×1 at 0.6017 0.6254 0.8195; neighbours 1 Si at 1.61 Å, 2 Fe at 2.02 Å
O ×1 at 0.6010 0.8243 0.6239; neighbours 1 Si at 1.62 Å, 2 Fe at 2.00–2.03 Å
O ×1 at 0.4007 0.6146 0.0004; neighbours 3 Fe at 1.88–2.03 Å
O ×1 at 0.3854 0.9996 0.6136; neighbours 1 H at 0.97 Å, 3 Fe at 2.06–2.20 Å
O ×1 at 0.3652 0.8169 0.8171; neighbours 1 B at 1.37 Å, 2 Fe at 2.05–2.08 Å, 1 Na at 2.50 Å
O ×1 at 0.3617 0.2844 0.5663; neighbours 1 Si at 1.61 Å, 2 Fe at 1.96–2.13 Å
O ×1 at 0.3588 0.5615 0.2818; neighbours 1 Si at 1.61 Å, 2 Fe at 2.01 Å
O ×1 at 0.7825 0.8058 0.1794; neighbours 1 Si at 1.61 Å, 2 Fe at 2.02–2.03 Å
O ×1 at 0.7748 0.1725 0.7992; neighbours 1 Si at 1.62 Å, 2 Fe at 2.02 Å
O ×1 at 0.7643 0.9839 0.9881; neighbours 3 Fe at 1.87–2.09 Å
O ×1 at 0.5049 0.8548 0.3329; neighbours 1 B at 1.37 Å, 2 Fe at 1.94–2.01 Å
O ×1 at 0.5024 0.3282 0.8535; neighbours 1 B at 1.37 Å, 2 Fe at 1.97 Å
O ×1 at 0.5419 0.9924 0.1791; neighbours 1 B at 1.37 Å, 2 Fe at 2.03–2.09 Å, 1 Na at 2.47 Å
O ×1 at 0.5393 0.1749 0.9914; neighbours 1 B at 1.37 Å, 2 Fe at 2.01–2.11 Å, 1 Na at 2.54 Å
O ×1 at 0.6437 0.4682 0.1444; neighbours 1 B at 1.37 Å, 2 Fe at 1.98 Å
O ×1 at 0.6459 0.1460 0.4724; neighbours 1 B at 1.38 Å, 2 Fe at 1.97–2.01 Å
O ×1 at 0.9776 0.3780 0.2011; neighbours 1 Si at 1.61 Å, 2 Fe at 1.98–2.07 Å
O ×1 at 0.9804 0.2002 0.3807; neighbours 1 Si at 1.61 Å, 2 Fe at 1.96–2.07 Å
O ×1 at 0.7763 0.3969 0.3976; neighbours 1 H at 0.97 Å, 3 Fe at 2.03–2.21 Å
O ×1 at 0.9956 0.9983 0.7232; neighbours 2 Si at 1.64 Å, 1 Na at 2.86 Å
O ×1 at 0.9963 0.7341 0.9992; neighbours 2 Si at 1.63 Å, 1 Na at 2.66 Å
O ×1 at 0.7975 0.4376 0.7209; neighbours 1 Si at 1.62 Å, 2 Fe at 2.01 Å
O ×1 at 0.7922 0.7175 0.4324; neighbours 1 Si at 1.61 Å, 2 Fe at 1.98–2.12 Å
O ×1 at 0.8878 0.7195 0.7169; neighbours 2 Si at 1.63 Å, 1 Na at 2.88 Å
Volume 561.0 Å³ per formula unit, formation energy −2.350 eV/atom